Relaxed crystal structures (calculated, machine-learned potential, ±0.03 eV/atom)

### LiV9O22
Space group P2_1/m (No. 11), 64 atoms in the conventional cell
Cell: a = 10.045 Å, b = 3.598 Å, c = 21.169 Å, β = 101.73 °
Li ×2 at 0.5487 0.7500 0.1616; neighbours 5 O at 1.94–2.42 Å
V ×2 at 0.6211 0.2500 0.0281; neighbours 6 O at 1.60–2.52 Å
V ×2 at 0.2271 0.7500 0.0924; neighbours 6 O at 1.64–2.26 Å
V ×2 at 0.9726 0.2500 0.0637; neighbours 6 O at 1.57–2.41 Å
V ×2 at 0.1913 0.7500 0.2582; neighbours 6 O at 1.59–2.33 Å
V ×2 at 0.4482 0.2500 0.2823; neighbours 6 O at 1.62–2.31 Å
V ×2 at 0.0369 0.7500 0.3694; neighbours 6 O at 1.57–2.61 Å
V ×2 at 0.8012 0.2500 0.3127; neighbours 6 O at 1.58–2.61 Å
V ×2 at 0.3936 0.7500 0.4053; neighbours 6 O at 1.64–2.30 Å
V ×2 at 0.6509 0.2500 0.4274; neighbours 6 O at 1.58–2.31 Å
O ×2 at 0.5796 0.7500 0.0066; neighbours 3 V at 1.88–2.00 Å
O ×2 at 0.1718 0.2500 0.0762; neighbours 3 V at 1.89–1.96 Å
O ×2 at 0.7909 0.2500 0.0156; neighbours 3 V at 1.78–2.26 Å
O ×2 at 0.3903 0.7500 0.0921; neighbours 2 V at 1.64–2.52 Å, 1 Li at 1.94 Å
O ×2 at 0.0041 0.7500 0.0474; neighbours 4 V at 1.87–2.41 Å
O ×2 at 0.6351 0.2500 0.1047; neighbours 1 V at 1.60 Å, 2 Li at 2.42 Å
O ×2 at 0.2209 0.7500 0.1707; neighbours 2 V at 1.67–1.93 Å
O ×2 at 0.0302 0.7500 0.2457; neighbours 2 V at 1.59–2.61 Å
O ×2 at 0.9465 0.2500 0.1344; neighbours 1 V at 1.57 Å
O ×2 at 0.4881 0.2500 0.2118; neighbours 1 V at 1.62 Å, 2 Li at 2.24 Å
O ×2 at 0.2466 0.2500 0.2627; neighbours 3 V at 1.88–1.98 Å
O ×2 at 0.7676 0.2500 0.2365; neighbours 1 V at 1.58 Å
O ×2 at 0.4248 0.7500 0.3004; neighbours 4 V at 1.86–2.33 Å
O ×2 at 0.2088 0.7500 0.3541; neighbours 3 V at 1.82–2.00 Å
O ×2 at 0.6326 0.2500 0.3327; neighbours 3 V at 1.83–1.98 Å
O ×2 at 0.0584 0.7500 0.4448; neighbours 1 V at 1.57 Å
O ×2 at 0.4185 0.2500 0.3878; neighbours 4 V at 1.86–2.31 Å
O ×2 at 0.8376 0.7500 0.3356; neighbours 3 V at 1.88–1.98 Å
O ×2 at 0.9985 0.2500 0.3449; neighbours 3 V at 1.89–1.96 Å
O ×2 at 0.5954 0.7500 0.4257; neighbours 3 V at 1.88–1.98 Å
O ×2 at 0.3630 0.7500 0.4783; neighbours 2 V at 1.64–2.03 Å
O ×2 at 0.8114 0.2500 0.4371; neighbours 2 V at 1.58–2.61 Å
Volume 374.5 Å³ per formula unit, formation energy -2.377 eV/atom

### Li8V11O22
Space group P-1 (No. 2), 41 atoms in the conventional cell
Cell: a = 4.999 Å, b = 8.718 Å, c = 9.828 Å, α = 114.48 °, β = 94.90 °, γ = 95.31 °
Li ×2 at 0.5431 0.6752 0.5872; neighbours 6 O at 2.08–2.15 Å
Li ×2 at 0.9052 0.1370 0.3171; neighbours 6 O at 2.10–2.16 Å
Li ×2 at 0.3497 0.9469 0.2243; neighbours 6 O at 2.08–2.19 Å
Li ×2 at 0.2687 0.5895 0.0468; neighbours 6 O at 2.10–2.15 Å
V ×2 at 0.2759 0.0910 0.5517; neighbours 6 O at 1.97–2.03 Å, 2 V at 2.87 Å
V ×2 at 0.5330 0.1846 0.0868; neighbours 6 O at 1.94–2.01 Å, 2 V at 2.81–2.85 Å
V ×1 at 0.0000 0.0000 0.0000; neighbours 6 O at 1.98–2.02 Å, 4 V at 2.85–2.86 Å
V ×2 at 0.1754 0.7238 0.3656; neighbours 6 O at 1.96–2.03 Å, 2 V at 2.80–2.87 Å
V ×2 at 0.6463 0.5473 0.2728; neighbours 6 O at 1.96–2.01 Å, 3 V at 2.80–2.87 Å
V ×2 at 0.9084 0.6399 0.8185; neighbours 6 O at 1.96–2.01 Å, 3 V at 2.81–2.87 Å
O ×2 at 0.7615 0.3364 0.2772; neighbours 3 V at 1.97–2.00 Å, 2 Li at 2.11–2.13 Å
O ×2 at 0.1406 0.2889 0.5331; neighbours 3 V at 1.96–1.98 Å, 2 Li at 2.13–2.14 Å
O ×2 at 0.2237 0.1605 0.1979; neighbours 3 V at 1.98–2.02 Å, 3 Li at 2.10–2.15 Å
O ×2 at 0.5900 0.1132 0.4399; neighbours 3 V at 1.99–2.03 Å, 3 Li at 2.11–2.17 Å
O ×2 at 0.0560 0.9332 0.3582; neighbours 3 V at 1.98–2.00 Å, 2 Li at 2.08–2.16 Å
O ×2 at 0.6773 0.9859 0.1018; neighbours 3 V at 1.96–1.99 Å, 2 Li at 2.12–2.19 Å
O ×2 at 0.4895 0.7477 0.2636; neighbours 3 V at 1.97–2.01 Å, 2 Li at 2.09–2.13 Å
O ×2 at 0.1412 0.7991 0.0101; neighbours 3 V at 1.98–2.00 Å, 2 Li at 2.08–2.14 Å
O ×2 at 0.5837 0.6110 0.9177; neighbours 3 V at 1.94–2.01 Å, 2 Li at 2.10–2.15 Å
O ×2 at 0.3268 0.5238 0.3717; neighbours 3 V at 1.98–2.00 Å, 2 Li at 2.08–2.10 Å
O ×2 at 0.9594 0.5587 0.1686; neighbours 3 V at 1.96–2.01 Å, 2 Li at 2.10–2.12 Å
Volume 384.5 Å³ per formula unit, formation energy -2.493 eV/atom